## Relaxed crystal structure (calculated, ±0.03 eV/atom)

### K4V3S5O23
Space group P2_1/c (No. 14), 140 atoms in the conventional cell
Cell: a = 8.662 Å, b = 16.047 Å, c = 14.475 Å, β = 108.10 °
K ×4 at 0.7204 0.1963 0.2398
K ×4 at 0.3694 0.0228 0.6194
K ×4 at 0.2445 0.2535 0.4847
K ×4 at 0.1404 0.4732 0.3587
V ×4 at 0.4001 0.6388 0.5805
V ×4 at 0.9226 0.1416 0.5886
V ×4 at 0.7358 0.8911 0.7463
S ×4 at 0.0373 0.6548 0.4393
S ×4 at 0.5613 0.5626 0.4009
S ×4 at 0.2824 0.3223 0.2348
S ×4 at 0.9399 0.9359 0.5997
S ×4 at 0.4331 0.8384 0.5575
O ×4 at 0.7439 0.1527 0.4597
O ×4 at 0.1383 0.1226 0.6916
O ×4 at 0.0044 0.2555 0.5634
O ×4 at 0.1637 0.3802 0.8620
O ×4 at 0.5992 0.4501 0.6667
O ×4 at 0.9628 0.8823 0.8413
O ×4 at 0.5063 0.3929 0.0019
O ×4 at 0.3772 0.3714 0.3211
O ×4 at 0.6928 0.3278 0.3483
O ×4 at 0.3443 0.5159 0.5786
O ×4 at 0.5301 0.2494 0.4593
O ×4 at 0.1758 0.8279 0.3417
O ×4 at 0.3476 0.1245 0.1394
O ×4 at 0.9839 0.8853 0.0129
O ×4 at 0.1386 0.9810 0.4178
O ×4 at 0.2286 0.2556 0.7670
O ×4 at 0.0675 0.1007 0.4950
O ×4 at 0.2140 0.8551 0.9545
O ×4 at 0.5058 0.6417 0.1628
O ×4 at 0.4418 0.0983 0.0061
O ×4 at 0.2879 0.0109 0.2633
O ×4 at 0.1028 0.9405 0.6667
O ×4 at 0.3738 0.1894 0.6676
Volume 478.1 Å³ per formula unit, formation energy -2.059 eV/atom